## Mixtures of solids and their lowest-energy products at 0 K (computed)

HfS2 + Ac2S3: no products of lower energy found
PtO2 + RuO2: no products of lower energy found
5 Sm2S3 + Cr -> 3 Sm3S4 + SmCrS3   -18 ± 90 kJ/mol

* * *

## Hf–S compounds (±0.7 kcal/mol per atom of the compound)

| compound | S per Hf | formation energy per Hf (kcal/mol) | formation energy per S (kcal/mol) |
| --- | --- | --- | --- |
| Hf2S | 0.50 | -42 | -84 |
| HfS | 1.00 | -80 | -80 |
| HfS2 | 2.00 | -123 | -62 |
| HfS3 | 3.00 | -129 | -43 |

Hf2S + S -> 2 HfS: -77 ± 3 kcal/mol, or -77 per S
HfS + S -> HfS2: -43 ± 2 kcal/mol, or -43 per S
HfS2 + S → HfS3: -6 ± 3 kcal/mol, or -6 per S

* * *

## Mixtures of solids and their lowest-energy products at 0 K

HfS2 + SiS2: no products of lower energy found

KBr + Pd: no products of lower energy found

3 HgO + 2 Bi = 3 Hg + Bi2O3
Formation energies (kJ/mol): HgO -89.66; Bi 0.00; Hg 0.00; Bi2O3 -571.55.
ΔE = 3×(0.00) + 1×(-571.55) − 3×(-89.66) − 2×(0.00) ≈ -303 ± 15 kJ/mol

* * *

## Median bond lengths in relaxed crystals

Hf–S: neighbours 6; average length, median 2.53 Å; average length, middle 80% 2.50–2.57 Å; crystals 34; example Ba4Hf3S10. Ta–S: neighbours 6; average length, median 2.46 Å; average length, middle 80% 2.44–2.48 Å; crystals 77; example Cu2Cr3TaS8. W–S: neighbours 6; average length, median 2.43 Å; average length, middle 80% 2.41–2.45 Å; crystals 454; example MgMoW2Se4S2. Os–S: neighbours 6; average length, median 2.38 Å; average length, middle 80% 2.30–2.42 Å; crystals 5; example Mg2OsS6. Ir–S: neighbours 6; average length, median 2.39 Å; average length, middle 80% 2.35–2.41 Å; crystals 13; example IrNb3S8. Pt–S: neighbours 6; average length, median 2.38 Å; average length, middle 80% 2.37–2.39 Å; crystals 8; example K2PtS6.

* * *

## Mixtures of solids and their lowest-energy products at 0 K

HfS2 + TiS2: no products of lower energy found

KI + Nd: no products of lower energy found

ErI3 + TbI3: no products of lower energy found

8 UO3 + 12 Pu -> 5 U + 6 Pu2O3 + 3 UO2
Formation energies (kcal/mol): UO3 -297.0; Pu 0.0; U 0.0; Pu2O3 -400.0; UO2 -260.6.
ΔE = 5×(0.0) + 6×(-400.0) + 3×(-260.6) − 8×(-297.0) − 12×(0.0) ≈ -806 ± 18 kcal/mol

CO2 + Ga2O3: no products of lower energy found

ZnTe + Al: no products of lower energy found

* * *

## Numbers of S neighbours of Hf, 65 sites with S alone

| neighbours | share |
| --- | --- |
| 6 | 72% |
| 7 | 22% |
| 8 | 5% |
| other | 2% |

* * *

## Mixtures of solids and their lowest-energy products at 0 K

HfS2 + Co: no products of lower energy found
PrBr3 + ZrBr4: no products of lower energy found
FeBr2 + PrBr3: no products of lower energy found
3 NiI2 + 2 Ce -> 3 Ni + 2 CeI3   -1020 ± 20 kJ/mol
SbF3 + CF4: no products of lower energy found
3 SiTe2 + 4 Gd -> 3 Si + 2 Gd2Te3   -1603 ± 50 kJ/mol
SnBr2 + Cu: no products of lower energy found
LuCl3 + Th: no products of lower energy found
FeI2 + 2 Na -> Fe + 2 NaI   -465 ± 10 kJ/mol
EuI2 + 2 Cs -> Eu + 2 CsI   -139 ± 10 kJ/mol

* * *

HfS2 + W: no products of lower energy found
Gd2O3 + Np: no products of lower energy found